Mixtures of solids and their lowest-energy products at 0 K (computed)

Al2Se3 + BaSe -> BaAl2Se4   -0.89 ± 0.2 eV
PdS + OsS2: no products of lower energy found
ScBr3 + Hg: no products of lower energy found
AcBr3 + Nd: no products of lower energy found
3 TiO2 + 4 Pm -> 3 Ti + 2 Pm2O3   -8.53 ± 0.3 eV
Nd2S3 + Np -> 2 NdS + NpS   -1.19 ± 0.5 eV
InBr3 + Au: no products of lower energy found
Al2S3 + PtS: no products of lower energy found

---

Reactions of solids, 0 K

2 Al2Se3 + 3 ZrBr4 ⟶ 4 AlBr3 + 3 ZrSe2   -202 ± 70 kJ/mol
3 SrCl2 + La2Te3 ⟶ 3 SrTe + 2 LaCl3   73 ± 40 kJ/mol

---

Al2Se3 + La2O3 = Al2O3 + La2Se3
Formation energies (kJ/mol): Al2Se3 −508; La2O3 −1792; Al2O3 −1685; La2Se3 −1111.
ΔE = 1×(−1685) + 1×(−1111) − 1×(−508) − 1×(−1792) = −496 ± 30 kJ/mol

3 ZnCl2 + 2 LaBr3 = 3 ZnBr2 + 2 LaCl3
Formation energies (kJ/mol): ZnCl2 −420; LaBr3 −885; ZnBr2 −320; LaCl3 −1076.
ΔE = 3×(−320) + 2×(−1076) − 3×(−420) − 2×(−885) = −82 ± 12 kJ/mol

3 Li2Te + Sc2O3 = 3 Li2O + Sc2Te3
Formation energies (kJ/mol): Li2Te −347.7; Sc2O3 −1922.5; Li2O −601.0; Sc2Te3 −690.5.
ΔE = 3×(−601.0) + 1×(−690.5) − 3×(−347.7) − 1×(−1922.5) ≈ 472 ± 40 kJ/mol

4 LuCl3 + 3 HfO2 = 2 Lu2O3 + 3 HfCl4
Formation energies (kJ/mol): LuCl3 −953; HfO2 −1122; Lu2O3 −1917; HfCl4 −1003.
ΔE = 2×(−1917) + 3×(−1003) − 4×(−953) − 3×(−1122) = 335 ± 40 kJ/mol

MgS + SrTe = MgTe + SrS
Formation energies (kJ/mol): MgS −336.8; SrTe −390.1; MgTe −207.5; SrS −479.6.
ΔE = 1×(−207.5) + 1×(−479.6) − 1×(−336.8) − 1×(−390.1) ≈ 40 ± 12 kJ/mol

6 NaCl + Zn3N2 = 2 Na3N + 3 ZnCl2
Formation energies (kJ/mol): NaCl −412.8; Zn3N2 −23.1; Na3N 78.9; ZnCl2 −420.0.
ΔE = 2×(78.9) + 3×(−420.0) − 6×(−412.8) − 1×(−23.1) ≈ 1398 ± 60 kJ/mol

---

2 Al2Se3 + 3 HfF4 → 4 AlF3 + 3 HfSe2
Formation energies (eV): Al2Se3 -5.270; HfF4 -20.118; AlF3 -15.703; HfSe2 -4.607.
ΔE = 4×(-15.703) + 3×(-4.607) − 2×(-5.270) − 3×(-20.118) ≈ -5.74 ± 0.8 eV

3 Rb2S + Ga2Se3 → 3 Rb2Se + Ga2S3
Formation energies (eV): Rb2S -3.64; Ga2Se3 -3.71; Rb2Se -3.75; Ga2S3 -4.34.
ΔE = 3×(-3.75) + 1×(-4.34) − 3×(-3.64) − 1×(-3.71) = -0.96 ± 0.4 eV

2 ScCl3 + La2O3 → Sc2O3 + 2 LaCl3
Formation energies (eV): ScCl3 -9.86; La2O3 -18.57; Sc2O3 -19.93; LaCl3 -11.15.
ΔE = 1×(-19.93) + 2×(-11.15) − 2×(-9.86) − 1×(-18.57) = -3.94 ± 0.2 eV

---

Median bond lengths in relaxed crystals

| bond | neighbours | average length, median (Å) | average length, middle 80% (Å) | crystals | example |
| --- | --- | --- | --- | --- | --- |
| Al–Se | 6 | 2.56 | 2.54–2.58 | 17 | CdAl2Se4 |
| Ga–Se | 6 | 2.61 | 2.56–2.66 | 9 | Mn2CrGa3Se8 |
| In–Se | 6 | 2.76 | 2.72–3.18 | 49 | In5Se5Br |
| Tl–Se | 6 | 3.28 | 3.18–3.37 | 40 | TlBiSe2 |

---

Reactions of solids, 0 K

Al2Se3 + Ga2O3 -> Al2O3 + Ga2Se3   -4.52 ± 0.3 eV
2 GaBr3 + Nd2O3 -> Ga2O3 + 2 NdBr3   -2.37 ± 0.2 eV
2 LiF + CaTe -> Li2Te + CaF2   0.26 ± 0.18 eV
2 Gd2O3 + 3 ZrCl4 -> 4 GdCl3 + 3 ZrO2   -7.45 ± 0.4 eV

---

Mixtures of solids and their lowest-energy products at 0 K

Al2Se3 + 3 Zn -> 2 Al + 3 ZnSe   -6 ± 7 kcal/mol
HfSe2 + 2 Eu -> Hf + 2 EuSe   -112 ± 4 kcal/mol
AsCl5 + ZrCl4: no products of lower energy found

---

Median bond lengths in relaxed crystals

- Al(III)–Se: neighbours 4, average length, median 2.38 Å, average length, middle 80% 2.36–2.39 Å, crystals 21, example Ag7AlSe5
- Al(III)–Se: neighbours 6, average length, median 2.55 Å, average length, middle 80% 2.54–2.59 Å, crystals 5, example CdAl2Se4

---

Reactions of solids, 0 K

Al2Se3 + 2 ScCl3 → 2 AlCl3 + Sc2Se3   39 ± 40 kJ/mol
4 GaN + 3 ZrSe2 → 2 Ga2Se3 + Zr3N4   -5 ± 60 kJ/mol

---

Mixtures of solids and their lowest-energy products at 0 K

2 Al2Se3 + 11 Pt → 4 Pt2Al + 3 PtSe2   -74 ± 19 kcal/mol
WCl6 + KCl: no products of lower energy found